Relaxed crystal structures (computed, ±3 kJ/mol per atom)

### Gd3BiO3
Space group C2/m (No. 12), 28 atoms in the conventional cell
Cell: a = 13.257 Å, b = 3.905 Å, c = 11.828 Å, β = 118.48 °
Gd ×4 at 0.6202 0.5000 0.9411; neighbours 4 O at 2.27–2.62 Å
Gd ×4 at 0.8468 0.5000 0.2953; neighbours 4 O at 2.22–2.32 Å
Gd ×4 at 0.3707 0.5000 0.5987; neighbours 4 O at 2.23–2.44 Å
Bi ×4 at 0.3804 0.0000 0.8211
O ×4 at 0.3105 0.0000 0.0913; neighbours 4 Gd at 2.22–2.29 Å
O ×4 at 0.8373 0.5000 0.4864; neighbours 4 Gd at 2.28–2.44 Å
O ×4 at 0.4377 0.5000 0.3036; neighbours 4 Gd at 2.23–2.62 Å
Volume 134.6 Å³ per formula unit, formation energy -2049 kJ/mol

---

### Li5Co2MnO8
Space group C2/m (No. 12), 32 atoms in the conventional cell
Cell: a = 4.937 Å, b = 2.791 Å, c = 19.528 Å, β = 95.99 °
Li ×4 at 0.6100 0.5000 0.8711; neighbours 6 O at 2.01–2.26 Å
Li ×4 at 0.6415 0.0000 0.3722; neighbours 6 O at 2.04–2.12 Å
Li ×2 at 0.5000 0.0000 0.0000; neighbours 6 O at 2.09–2.11 Å
Mn ×2 at 0.5000 0.5000 0.5000; neighbours 6 O at 1.91–2.14 Å, 2 Mn at 2.79 Å
Co ×4 at 0.2381 0.5000 0.7448; neighbours 6 O at 1.90–1.93 Å
O ×4 at 0.6947 0.5000 0.0682; neighbours 6 Li at 2.01–2.11 Å
O ×4 at 0.4519 0.5000 0.3081; neighbours 3 Co at 1.92 Å, 3 Li at 2.04–2.08 Å
O ×4 at 0.1564 0.5000 0.5584; neighbours 3 Mn at 1.91–2.14 Å, 3 Li at 2.10–2.12 Å
O ×4 at 0.4275 0.0000 0.7956; neighbours 3 Co at 1.90 Å, 3 Li at 2.16–2.26 Å
Volume 133.8 Å³ per formula unit, formation energy -2625 kJ/mol


Relaxed crystal structures (±1.2 kcal/mol per atom)

### Li5Co3O8
Space group P2/m (No. 10), 16 atoms in the conventional cell
Cell: a = 4.838 Å, b = 5.605 Å, c = 4.917 Å, β = 109.49 °
Li ×1 at 0.0000 0.5000 0.5000
Li ×2 at 0.5000 0.7393 0.5000
Li ×1 at 0.0000 0.0000 0.5000
Li ×1 at 0.5000 0.5000 0.0000
Co ×2 at 0.0000 0.2535 0.0000
Co ×1 at 0.5000 0.0000 0.0000
O ×4 at 0.2512 0.2346 0.7792
O ×2 at 0.7807 0.5000 0.7715
O ×2 at 0.7576 0.0000 0.7807
Volume 125.7 Å³ per formula unit, formation energy -637 kcal/mol

### Ba2MnH6P4O16
Space group P2_1/c (No. 14), 58 atoms in the conventional cell
Cell: a = 5.377 Å, b = 10.069 Å, c = 12.165 Å, β = 100.11 °
Ba ×4 at 0.6324 0.1480 0.8215
Mn ×2 at 0.5000 0.5000 0.0000
P ×4 at 0.9199 0.4884 0.8074
P ×4 at 0.2625 0.1992 0.0522
H ×4 at 0.1152 0.3209 0.7473
H ×4 at 0.2026 0.0359 0.9322
H ×4 at 0.9220 0.3178 0.0569
O ×4 at 0.6827 0.4902 0.8579
O ×4 at 0.8477 0.4498 0.1198
O ×4 at 0.4213 0.2820 0.9882
O ×4 at 0.3420 0.1959 0.1770
O ×4 at 0.8791 0.5571 0.6940
O ×4 at 0.9736 0.3363 0.7885
O ×4 at 0.2631 0.0497 0.0143
O ×4 at 0.9735 0.2358 0.0202
Volume 324.2 Å³ per formula unit, formation energy -1563 kcal/mol

### GaHO2
Space group Pnma (No. 62), 16 atoms in the conventional cell
Cell: a = 13.649 Å, b = 2.985 Å, c = 3.782 Å
Ga ×4 at 0.1845 0.7500 0.4100
H ×4 at 0.0519 0.2500 0.6214
O ×4 at 0.0910 0.2500 0.4084
O ×4 at 0.2865 0.2500 0.4120
Volume 38.5 Å³ per formula unit, formation energy -166 kcal/mol


Reactions of CuO with oxides of group 6 (±10 kJ/mol)

| element | reaction | reaction energy per formula unit formed (kJ/mol) |
| --- | --- | --- |
| Cr | CrO3 + CuO -> CuCrO4 | -51 |
| Mo | MoO3 + CuO -> CuMoO4 | -22 |
| W | WO3 + CuO -> CuWO4 | -20 |


Reactions of Ga2O3 with oxides of the alkali metals (±0.07 eV)

element,reaction,reaction energy per formula unit formed (eV)
Li,Li2O + Ga2O3 = 2 LiGaO2,-0.67
Na,Na2O + Ga2O3 = 2 NaGaO2,-0.98
K,K2O + Ga2O3 = 2 KGaO2,-1.23
Rb,Rb2O + Ga2O3 = 2 RbGaO2,-0.79
Cs,Cs2O + Ga2O3 = 2 CsGaO2,-1.10


Reactions of GeO2 with oxides of the alkaline earth metals (±11 kJ/mol)

| element | reaction | reaction energy per formula unit formed (kJ/mol) |
| --- | --- | --- |
| Be | 2 BeO + GeO2 -> Be2GeO4 | -7 |
| Mg | 2 MgO + GeO2 -> Mg2GeO4 | -61 |
| Ca | 2 CaO + GeO2 -> Ca2GeO4 | -130 |
| Sr | 2 SrO + GeO2 -> Sr2GeO4 | -181 |
| Ba | 2 BaO + GeO2 -> Ba2GeO4 | -243 |


Reactions of GeO2 with oxides of group 12 (±3 kcal/mol)

| element | reaction | reaction energy per formula unit formed (kcal/mol) |
| --- | --- | --- |
| Zn | 2 ZnO + GeO2 -> Zn2GeO4 | -6 |
| Cd | 2 CdO + GeO2 -> Cd2GeO4 | -11 |
| Hg | 2 HgO + GeO2 -> Hg2GeO4 | 0 |


Reactions of SiO2 with oxides of the alkaline earth metals

Be: reaction 2 BeO + SiO2 ⟶ Be2SiO4; energy per formula unit of product -3 kcal/mol. Mg: reaction 2 MgO + SiO2 ⟶ Mg2SiO4; energy per formula unit of product -14 kcal/mol. Ca: reaction 2 CaO + SiO2 ⟶ Ca2SiO4; energy per formula unit of product -33 kcal/mol. Sr: reaction 2 SrO + SiO2 ⟶ Sr2SiO4; energy per formula unit of product -49 kcal/mol. Ba: reaction 2 BaO + SiO2 ⟶ Ba2SiO4; energy per formula unit of product -64 kcal/mol.


Reactions of P2O5 with oxides of the 3d metals (±5 kcal/mol)

| element | reaction | reaction energy per formula unit formed (kcal/mol) |
| --- | --- | --- |
| Sc | Sc2O3 + 3 P2O5 → 2 ScP3O9 | -71 |
| Cr | Cr2O3 + 3 P2O5 → 2 CrP3O9 | -54 |
| Fe | Fe2O3 + 3 P2O5 → 2 FeP3O9 | -53 |


Relaxed crystal structures (±3 kJ/mol per atom)

### Mn7Si3O14
Space group P2_1 (No. 4), 48 atoms in the conventional cell
Cell: a = 10.460 Å, b = 4.833 Å, c = 11.077 Å, β = 104.85 °
Mn ×2 at 0.8277 0.0215 0.7922
Mn ×2 at 0.6725 0.9932 0.1982
Mn ×2 at 0.0757 0.9799 0.6562
Mn ×2 at 0.4313 0.0367 0.3640
Mn ×2 at 0.7554 0.0109 0.4913
Mn ×2 at 0.0878 0.5386 0.9094
Mn ×2 at 0.4181 0.4785 0.0720
Si ×2 at 0.8828 0.4360 0.6395
Si ×2 at 0.6135 0.5764 0.3431
Si ×2 at 0.7681 0.5894 0.9355
O ×2 at 0.2793 0.2542 0.9546
O ×2 at 0.2281 0.7588 0.0679
O ×2 at 0.2450 0.2281 0.6578
O ×2 at 0.2631 0.8011 0.3606
O ×2 at 0.1793 0.7039 0.7827
O ×2 at 0.3366 0.2398 0.1872
O ×2 at 0.9126 0.7260 0.9372
O ×2 at 0.5599 0.1778 0.0624
O ×2 at 0.0839 0.8018 0.4832
O ×2 at 0.4263 0.2255 0.5390
O ×2 at 0.9814 0.2834 0.7600
O ×2 at 0.5220 0.7097 0.2130
O ×2 at 0.8788 0.7700 0.6443
O ×2 at 0.6115 0.2446 0.3504
Volume 270.7 Å³ per formula unit, formation energy -5747 kJ/mol

### Mn2InSbO6
Space group P1 (No. 1), 20 atoms in the conventional cell
Cell: a = 6.227 Å, b = 6.266 Å, c = 6.267 Å, α = 90.87 °, β = 90.70 °, γ = 90.69 °
Mn ×1 at 0.4402 0.2533 0.9478
Mn ×1 at 0.0573 0.5606 0.7529
Mn ×1 at 0.7470 0.0523 0.5694
Mn ×1 at 0.5605 0.7486 0.0418
In ×1 at 0.9398 0.4361 0.2501
In ×1 at 0.2527 0.9438 0.4349
Sb ×1 at 0.5013 0.5002 0.5006
Sb ×1 at 0.9992 0.9990 0.9980
O ×1 at 0.9578 0.0880 0.3038
O ×1 at 0.2987 0.9555 0.0930
O ×1 at 0.0861 0.3010 0.9656
O ×1 at 0.0488 0.9085 0.7002
O ×1 at 0.7013 0.0441 0.9107
O ×1 at 0.9101 0.7006 0.0439
O ×1 at 0.1996 0.5817 0.4216
O ×1 at 0.4262 0.2023 0.5705
O ×1 at 0.5841 0.4323 0.2017
O ×1 at 0.8029 0.4262 0.5677
O ×1 at 0.5664 0.8004 0.4305
O ×1 at 0.4198 0.5655 0.7953
Volume 122.2 Å³ per formula unit, formation energy -1888 kJ/mol

### AlTaO4
Space group Pbcn (No. 60), 24 atoms in the conventional cell
Cell: a = 4.452 Å, b = 11.257 Å, c = 4.745 Å
Ta ×4 at 0.5000 0.3319 0.2500
Al ×4 at 0.5000 0.0652 0.2500
O ×8 at 0.7332 0.0572 0.9228
O ×8 at 0.7733 0.6873 0.4182
Volume 59.5 Å³ per formula unit, formation energy -1891 kJ/mol

### Li2CoO3
Space group C2/m (No. 12), 24 atoms in the conventional cell
Cell: a = 9.521 Å, b = 2.790 Å, c = 7.919 Å, β = 114.93 °
Li ×4 at 0.1627 0.5000 0.8432
Li ×2 at 0.5000 0.5000 0.5000
Li ×2 at 0.5000 0.5000 0.0000
Co ×4 at 0.3322 0.0000 0.6740
O ×4 at 0.9771 0.0000 0.7368
O ×4 at 0.1737 0.5000 0.1054
O ×4 at 0.3187 0.0000 0.4211
Volume 47.7 Å³ per formula unit, formation energy -973 kJ/mol


Reactions of GeO2 with oxides of the alkaline earth metals (±0.08 eV)

element  reaction             reaction energy per formula unit formed (eV)
Mg       MgO + GeO2 → MgGeO3  −0.34
Ca       CaO + GeO2 → CaGeO3  −0.82
Sr       SrO + GeO2 → SrGeO3  −1.20
Ba       BaO + GeO2 → BaGeO3  −1.45